Crystal structures (computed, machine-learned potential, ±1.2 kcal/mol per atom)

UCl2O13
Space group P2_1/c (No. 14), 64 atoms in the conventional cell
Cell: a = 5.660 Å, b = 17.589 Å, c = 10.336 Å, β = 90.92 °
U ×4; neighbours 6 O at 1.77–2.43 Å, 3 Cl at 3.52–3.61 Å
Cl ×4; neighbours 4 O at 1.41–1.49 Å, 2 U at 3.55–3.61 Å
Cl ×4; neighbours 4 O at 1.41–1.57 Å, 1 U at 3.52 Å
O ×4; neighbours 1 U at 1.83 Å
O ×4; neighbours 1 U at 1.78 Å
O ×4; neighbours 1 Cl at 1.57 Å, 1 U at 2.18 Å
O ×4; neighbours 1 U at 1.77 Å
O ×4; neighbours 1 Cl at 1.49 Å, 1 U at 2.39 Å
O ×4; neighbours 1 O at 1.20 Å
O ×4; neighbours 1 O at 1.20 Å
O ×4; neighbours 1 Cl at 1.41 Å
O ×4; neighbours 1 Cl at 1.41 Å
O ×4; neighbours 1 Cl at 1.47 Å, 1 U at 2.43 Å
O ×4; neighbours 1 Cl at 1.41 Å
O ×4; neighbours 1 Cl at 1.41 Å
O ×4; neighbours 1 Cl at 1.41 Å
Volume 257.2 Å³ per formula unit, formation energy -191 kcal/mol

SrCaZr4O12
Space group Amm2 (No. 38), 36 atoms in the conventional cell
Cell: a = 8.364 Å, b = 8.483 Å, c = 7.671 Å
Sr ×2; neighbours 10 O at 2.51–3.05 Å
Ca ×2; neighbours 6 O at 2.28–2.49 Å
Zr ×8; neighbours 6 O at 2.00–2.39 Å
O ×8; neighbours 2 Zr at 2.01–2.04 Å, 1 Sr at 2.51 Å
O ×4; neighbours 2 Zr at 2.00 Å, 1 Ca at 2.36 Å
O ×4; neighbours 2 Zr at 2.39 Å, 1 Ca at 2.49 Å, 1 Sr at 2.66 Å
O ×4; neighbours 2 Zr at 2.23 Å, 2 Sr at 2.76–3.05 Å
O ×4; neighbours 2 Zr at 2.03 Å, 1 Ca at 2.28 Å
Volume 272.1 Å³ per formula unit, formation energy -1212 kcal/mol

LaCdTl
Space group P6_3mc (No. 186), 6 atoms in the conventional cell
Cell: a = 4.927 Å, c = 7.774 Å
La ×2; neighbours 6 Cd at 3.29–3.62 Å, 6 Tl at 3.29–3.62 Å, 8 La at 3.89–4.93 Å
Tl ×2; neighbours 4 Cd at 2.91–3.29 Å, 6 La at 3.29–3.62 Å
Cd ×2; neighbours 4 Tl at 2.91–3.29 Å, 6 La at 3.29–3.62 Å
Volume 81.7 Å³ per formula unit, formation energy -38 kcal/mol
Same arrangement of atoms: YbAlGa, GdZnIn, TbCuSn, PrCdTl